Crystal structure (computed, from a machine-learned potential, ±3 kJ/mol per atom)

Na6La5Nb3P12O48
Space group P1 (No. 1), 222 atoms in the conventional cell
Cell: a = 8.874 Å, b = 14.922 Å, c = 23.466 Å, α = 88.41 °, β = 88.35 °, γ = 88.79 °
Na: neighbours 5 to 9 O at 2.19–3.04 Å
La: neighbours 7 to 9 O at 2.28–3.40 Å
Nb: neighbours 6 O at 1.88–2.07 Å
P: neighbours 4 O at 1.48–1.62 Å
O: neighbours 1 P at 1.48–1.62 Å, 0 to 1 Nb at 1.88–2.07 Å, 0 to 3 Na at 2.19–3.04 Å, 0 to 2 La at 2.28–3.40 Å
Volume 1034.8 Å³ per formula unit, formation energy -20519 kJ/mol

Crystal structures

LiCr2P3O12
Space group P1 (No. 1), 72 atoms in the conventional cell
Cell: a = 9.506 Å, b = 9.534 Å, c = 9.639 Å, α = 83.69 °, β = 83.91 °, γ = 83.91 °
Li: neighbours 3 O at 1.80–1.93 Å
Cr: neighbours 6 O at 1.75–2.11 Å
P: neighbours 4 O at 1.46–1.64 Å
O: neighbours 1 P at 1.46–1.64 Å, 0 to 1 Li at 1.80–1.93 Å, 0 to 2 Cr at 1.75–2.11 Å
Volume 214.9 Å³ per formula unit, formation energy -3863 kJ/mol

---

Sr7N6S
Space group Pbcn (No. 60), 56 atoms in the conventional cell
Cell: a = 11.629 Å, b = 6.746 Å, c = 13.313 Å
Sr ×8; neighbours 5 N at 2.58–3.15 Å
Sr ×8; neighbours 5 N at 2.57–3.34 Å
Sr ×8; neighbours 6 N at 2.63–3.36 Å
Sr ×4; neighbours 4 N at 2.73–2.83 Å
S ×4; neighbours 4 N at 1.60–1.63 Å
N ×8; neighbours 1 S at 1.60 Å, 5 Sr at 2.63–2.73 Å
N ×8; neighbours 6 Sr at 2.57–2.72 Å
N ×8; neighbours 1 S at 1.63 Å, 7 Sr at 2.58–3.36 Å
Volume 261.1 Å³ per formula unit, formation energy -708 kJ/mol